Polymorphs of LiMg6Ni (computed, from a machine-learned potential, ±7 meV/atom)

a) Pm, 154.1 Å³ per formula unit, energy above the lowest 0 meV/atom; a = 5.908 Å, b = 4.579 Å, c = 5.909 Å, β = 105.4 °
   Li (0.104, 0.000, 0.897): 10 Mg at 2.83–3.17 Å
   Mg (0.361, 0.500, 0.097): 2 Li at 2.83 Å, 2 Ni at 2.92–3.00 Å, 9 Mg at 2.95–3.41 Å
   Mg (0.901, 0.500, 0.640): 2 Li at 2.83 Å, 2 Ni at 2.93–3.00 Å, 9 Mg at 2.95–3.39 Å
   Mg (0.873, 0.500, 0.132): 10 Mg at 2.95–3.22 Å, 2 Li at 3.17 Å
   Mg (0.157, 0.000, 0.423): 2 Ni at 2.74 Å, 9 Mg at 2.88–3.41 Å, 2 Li at 2.91–3.04 Å
   Mg (0.579, 0.000, 0.842): 2 Ni at 2.76 Å, 9 Mg at 2.88–3.39 Å, 2 Li at 2.91–3.03 Å
   Mg (0.629, 0.000, 0.370): 10 Mg at 2.88–3.22 Å, 2 Ni at 3.16 Å
   Ni (0.396, 0.500, 0.599): 10 Mg at 2.74–3.16 Å
b) Cmmm, 154.9 Å³ per formula unit, energy above the lowest 13 meV/atom; a = 7.369 Å, b = 9.185 Å, c = 4.579 Å
   Li (0.000, 0.000, 0.500): 12 Mg at 2.94–3.18 Å
   Mg (0.250, 0.750, 0.500): 8 Mg at 2.94–3.25 Å, 2 Li at 2.94 Å, 2 Ni at 2.94 Å
   Mg (0.282, 0.000, 0.000): 2 Ni at 2.80 Å, 9 Mg at 2.87–3.25 Å, 2 Li at 3.09 Å
   Mg (0.000, 0.759, 0.000): 8 Mg at 2.87–3.03 Å, 2 Li at 3.18 Å, 2 Ni at 3.30 Å
   Ni (0.000, 0.500, 0.500): 12 Mg at 2.80–3.30 Å